Crystal structures (calculated, machine-learned potential, ±0.05 eV/atom)

Co3Ge2
Space group P-6m2 (No. 187), 5 atoms in the conventional cell
Cell: a = 3.915 Å, c = 4.849 Å
Co ×2 at 0.6667 0.3333 0.2422
Co ×1 at 0.0000 0.0000 0.5000
Ge ×1 at 0.0000 0.0000 0.0000
Ge ×1 at 0.3333 0.6667 0.5000
Volume 64.3 Å³ per formula unit, formation energy -0.106 eV/atom

CoGe
Space group P2_13 (No. 198), 8 atoms in the conventional cell
Cell: a = 4.607 Å
Co ×4 at 0.1375 0.1375 0.1375
Ge ×4 at 0.8404 0.8404 0.8404
Volume 24.4 Å³ per formula unit, formation energy -0.220 eV/atom
Same arrangement of atoms: MgPt, PtGa, RhSn, PdHg

Co5Ge7
Space group P1 (No. 1), 12 atoms in the conventional cell
Cell: a = 6.032 Å, b = 6.184 Å, c = 6.211 Å, α = 61.18 °, β = 62.98 °, γ = 63.98 °
Co ×1 at 0.4971 0.7773 0.6702
Co ×1 at 0.8095 0.2885 0.8921
Co ×1 at 0.6793 0.0673 0.7222
Co ×1 at 0.2318 0.0092 0.0278
Co ×1 at 0.1851 0.5765 0.2477
Ge ×1 at 0.8131 0.0165 0.3299
Ge ×1 at 0.3123 0.7727 0.4189
Ge ×1 at 0.3814 0.2809 0.0481
Ge ×1 at 0.0360 0.8573 0.8784
Ge ×1 at 0.6679 0.6374 0.0120
Ge ×1 at 0.7948 0.4628 0.4524
Ge ×1 at 0.2917 0.2534 0.6002
Volume 173.5 Å³ per formula unit, formation energy -0.056 eV/atom